Crystal structure (computed, from a machine-learned potential, ±0.07 eV per atom)

AcZn2In
Space group Fm-3m (No. 225), 16 atoms in the conventional cell
Cell: a = 7.209 Å
Ac ×4 at 0.0000 0.5000 0.5000
Zn ×8 at 0.7500 0.2500 0.2500
In ×4 at 0.5000 0.0000 0.0000
Volume 93.7 Å³ per formula unit, formation energy -1.22 eV per formula unit